Relaxed crystal structures (computed, ±0.7 kcal/mol per atom)

### Ba4Cu6PrSmO14
Space group Pmmm (No. 47), 26 atoms in the conventional cell
Cell: a = 3.834 Å, b = 3.890 Å, c = 23.318 Å
Ba ×2 at 0.5000 0.0000 0.3413; neighbours 10 O at 2.74–2.97 Å
Ba ×2 at 0.5000 0.0000 0.8398; neighbours 10 O at 2.74–2.97 Å
Pr ×1 at 0.5000 0.0000 0.0000; neighbours 8 O at 2.43–2.45 Å
Sm ×1 at 0.5000 0.0000 0.5000; neighbours 8 O at 2.41–2.43 Å
Cu ×2 at 0.0000 0.5000 0.2506; neighbours 4 O at 1.84–1.94 Å
Cu ×2 at 0.0000 0.5000 0.4262; neighbours 5 O at 1.94–2.25 Å
Cu ×2 at 0.0000 0.5000 0.9244; neighbours 5 O at 1.94–2.23 Å
O ×2 at 0.0000 0.0000 0.2506; neighbours 2 Cu at 1.94 Å, 4 Ba at 2.85 Å
O ×2 at 0.0000 0.0000 0.4376; neighbours 2 Cu at 1.96 Å, 2 Sm at 2.41 Å, 2 Ba at 2.95 Å
O ×2 at 0.0000 0.0000 0.9361; neighbours 2 Cu at 1.96 Å, 2 Pr at 2.43 Å, 2 Ba at 2.95 Å
O ×2 at 0.0000 0.5000 0.3297; neighbours 2 Cu at 1.84–2.25 Å, 4 Ba at 2.74 Å
O ×2 at 0.0000 0.5000 0.8286; neighbours 2 Cu at 1.85–2.23 Å, 4 Ba at 2.74 Å
O ×2 at 0.5000 0.5000 0.4376; neighbours 2 Cu at 1.94 Å, 2 Sm at 2.43 Å, 2 Ba at 2.97 Å
O ×2 at 0.5000 0.5000 0.9361; neighbours 2 Cu at 1.94 Å, 2 Pr at 2.45 Å, 2 Ba at 2.97 Å
Volume 347.7 Å³ per formula unit, formation energy −1249 kcal/mol

---

### Sr2MgCu2Bi2O8
Space group P1 (No. 1), 15 atoms in the conventional cell
Cell: a = 3.542 Å, b = 3.695 Å, c = 17.628 Å, α = 85.88 °, β = 89.46 °, γ = 89.99 °
Sr ×1 at 0.0660 0.7125 0.1809; neighbours 8 O at 2.37–3.04 Å
Sr ×1 at 0.0322 0.3370 0.8310; neighbours 8 O at 2.43–2.75 Å
Mg ×1 at 0.0523 0.5144 0.4964; neighbours 3 O at 1.92–1.99 Å
Cu ×1 at 0.5205 0.7968 0.9477; neighbours 5 O at 1.83–2.44 Å
Cu ×1 at 0.5763 0.2547 0.0676; neighbours 5 O at 1.83–2.43 Å
Bi ×1 at 0.5588 0.0080 0.3579; neighbours 4 O at 2.03–2.78 Å
Bi ×1 at 0.5412 0.8994 0.6562; neighbours 2 O at 2.08–2.77 Å
O ×1 at 0.5517 0.7068 0.5072; neighbours 2 Mg at 1.92 Å, 2 Bi at 2.77 Å
O ×1 at 0.0732 0.2446 0.0958; neighbours 2 Cu at 1.83 Å, 2 Sr at 2.37–2.39 Å
O ×1 at 0.0238 0.8062 0.9206; neighbours 2 Cu at 1.83 Å, 2 Sr at 2.43 Å
O ×1 at 0.0570 0.2971 0.3962; neighbours 1 Mg at 1.99 Å, 2 Bi at 2.20 Å
O ×1 at 0.5633 0.2658 0.2519; neighbours 1 Bi at 2.03 Å, 4 Sr at 2.67–3.04 Å
O ×1 at 0.5348 0.8551 0.7748; neighbours 1 Bi at 2.08 Å, 4 Sr at 2.74 Å
O ×1 at 0.5690 0.7486 0.0861; neighbours 3 Cu at 1.88–2.44 Å, 2 Sr at 2.43 Å
O ×1 at 0.5299 0.3030 0.9298; neighbours 3 Cu at 1.87–2.43 Å, 2 Sr at 2.47 Å
Volume 230.1 Å³ per formula unit, formation energy −502 kcal/mol


Relaxed crystal structure (±0.05 eV/atom)

Ag2Co3HP3O12
Space group Cc (No. 9), 84 atoms in the conventional cell
Cell: a = 16.880 Å, b = 6.578 Å, c = 10.745 Å, β = 129.50 °
Co ×4; neighbours 6 O at 2.04–2.11 Å
Co ×4; neighbours 6 O at 2.05–2.17 Å
Co ×4; neighbours 6 O at 2.03–2.19 Å
Ag ×4; neighbours 5 O at 2.48–2.65 Å
Ag ×4; neighbours 5 O at 2.38–2.74 Å
P ×4; neighbours 4 O at 1.50–1.60 Å
P ×4; neighbours 4 O at 1.52–1.57 Å
P ×4; neighbours 4 O at 1.52–1.56 Å
H ×4; neighbours 1 O at 1.00 Å
O ×4; neighbours 1 P at 1.50 Å, 1 Co at 2.03 Å, 1 Ag at 2.52 Å
O ×4; neighbours 1 P at 1.52 Å, 1 Co at 2.08 Å, 2 Ag at 2.48–2.74 Å
O ×4; neighbours 1 P at 1.56 Å, 2 Co at 2.05 Å
O ×4; neighbours 1 P at 1.52 Å, 1 Co at 2.04 Å, 1 Ag at 2.58 Å
O ×4; neighbours 1 P at 1.52 Å, 1 Co at 2.04 Å, 1 Ag at 2.60 Å
O ×4; neighbours 1 P at 1.56 Å, 2 Co at 2.07 Å, 1 Ag at 2.65 Å
O ×4; neighbours 1 P at 1.54 Å, 2 Co at 2.11–2.17 Å, 1 Ag at 2.39 Å
O ×4; neighbours 1 P at 1.56 Å, 2 Co at 2.07–2.13 Å, 1 Ag at 2.38 Å
O ×4; neighbours 1 H at 1.00 Å, 1 P at 1.60 Å, 1 Co at 2.19 Å
O ×4; neighbours 1 P at 1.53 Å, 1 Co at 2.13 Å
O ×4; neighbours 1 P at 1.54 Å, 2 Co at 2.07–2.12 Å, 1 Ag at 2.44 Å
O ×4; neighbours 1 P at 1.57 Å, 2 Co at 2.07–2.08 Å, 1 Ag at 2.42 Å
Volume 230.1 Å³ per formula unit, formation energy -1.837 eV/atom